## LiCo3O2F6 polymorphs (calculated, ±7 meV/atom)

a) P2_1/c, 122.8 Å³ per formula unit, relative energy 0 meV/atom; a = 5.420 Å, b = 4.522 Å, c = 10.105 Å, β = 97.3 °
   Li: 6 F at 1.91–2.09 Å
   Co: 2 O at 1.78–2.01 Å, 4 F at 1.93–2.01 Å
   O: 3 Co at 1.78–2.01 Å
   F: 2 Co at 1.93–2.01 Å, 1 Li at 1.91–2.09 Å
b) P-1, 124.3 Å³ per formula unit, relative energy 22 meV/atom; a = 4.982 Å, b = 6.957 Å, c = 7.317 Å, α = 78.7 °, β = 89.6 °, γ = 88.7 °
   Li: 5 F at 1.90–2.30 Å, 1 O at 2.24 Å
   Co: 1 to 2 O at 1.74–2.12 Å, 4 to 5 F at 1.94–2.07 Å
   O: 2 to 3 Co at 1.74–2.12 Å, 0 to 1 Li at 2.24 Å
   F: 0 to 1 Li at 1.90–2.30 Å, 2 to 3 Co at 1.94–2.07 Å

* * *

## LiCo3O6 polymorphs (±6 kJ/mol)

a) Cc, 96.9 Å³ per formula unit, energy above the lowest 4.7 kJ/mol; a = 8.338 Å, b = 4.811 Å, c = 10.087 Å, β = 106.6 °
   Li: 6 O at 2.05–2.18 Å
   Co: 6 O at 1.86–1.89 Å
   O: 3 Co at 1.86–1.89 Å, 1 Li at 2.05–2.18 Å
b) C2/m, 95.9 Å³ per formula unit, energy above the lowest 0.0 kJ/mol; a = 4.823 Å, b = 8.343 Å, c = 5.043 Å, β = 109.0 °
   Li: 6 O at 2.11–2.15 Å
   Co: 6 O at 1.87–1.89 Å
   O: 3 Co at 1.87–1.89 Å, 1 Li at 2.11–2.15 Å

* * *

## LiCo4O8 polymorphs (±7 meV/atom)

a) R-3m, 127.2 Å³ per formula unit, energy above the lowest 6 meV/atom; a = 5.571 Å, c = 14.204 Å
   Li (0.333, 0.667, 0.167): 6 O at 2.12 Å
   Co (0.167, 0.333, 0.333): 6 O at 1.86 Å
   Co (0.667, 0.333, 0.333): 6 O at 1.89 Å
   O (0.000, 0.000, 0.267): 3 Co at 1.86 Å
   O (0.835, 0.669, 0.401): 3 Co at 1.87–1.89 Å, 1 Li at 2.12 Å
b) C2/m, 127.3 Å³ per formula unit, energy above the lowest 0 meV/atom; a = 9.655 Å, b = 5.577 Å, c = 5.020 Å, β = 109.6 °
   Li (0.000, 0.500, 0.000): 6 O at 2.09–2.12 Å
   Co (0.252, 0.500, 0.511): 6 O at 1.86–1.88 Å
   Co (0.000, 0.750, 0.500): 6 O at 1.86–1.88 Å
   O (0.381, 0.500, 0.307): 3 Co at 1.86 Å
   O (0.131, 0.743, 0.297): 3 Co at 1.87 Å, 1 Li at 2.09 Å
   O (0.883, 0.500, 0.292): 3 Co at 1.88 Å, 1 Li at 2.12 Å
c) R-3m, 122.4 Å³ per formula unit, energy above the lowest 28 meV/atom; a = 5.621 Å, c = 26.850 Å
   Li (0.333, 0.667, 0.417): 6 O at 2.06 Å
   Co (0.000, 0.000, 0.500): 6 O at 1.89 Å
   Co (0.333, 0.667, 0.667): 6 O at 1.89 Å
   Co (0.833, 0.667, 0.417): 6 O at 1.87 Å
   O (0.667, 0.333, 0.451): 3 Co at 1.87 Å
   O (0.000, 0.000, 0.618): 3 Co at 1.87 Å
   O (0.151, 0.849, 0.456): 3 Co at 1.87 Å, 1 Li at 2.06 Å
   O (0.484, 0.516, 0.622): 3 Co at 1.87–1.89 Å, 1 Li at 2.07 Å

* * *

## LiCoBO3 polymorphs

A) P-1, 57.3 Å³ per formula unit, relative energy 2 meV/atom
   Li: 4 O at 1.89–1.99 Å
   Co: 5 O at 1.96–2.33 Å
   B: 3 O at 1.37–1.39 Å
   O: 1 B at 1.37–1.39 Å, 1 to 2 Li at 1.89–1.99 Å, 1 to 2 Co at 1.96–2.33 Å
B) Cc, 56.5 Å³ per formula unit, relative energy 0 meV/atom
   Li: 4 O at 1.88–2.00 Å
   Co: 5 O at 1.97–2.32 Å
   B: 3 O at 1.37–1.40 Å
   O: 1 B at 1.37–1.40 Å, 1 to 2 Li at 1.88–2.00 Å, 1 to 2 Co at 1.97–2.32 Å
C) P-6, 58.0 Å³ per formula unit, relative energy 39 meV/atom
   Li: 5 O at 2.03–2.10 Å
   Co: 4 O at 1.92–2.02 Å
   B: 3 O at 1.37 Å
   O: 1 B at 1.37 Å, 1 to 2 Co at 1.92–2.02 Å, 1 to 2 Li at 2.03–2.10 Å
D) P-6, 56.5 Å³ per formula unit, relative energy 10 meV/atom
   Li: 4 O at 1.93–1.97 Å
   Co: 5 O at 2.00–2.08 Å
   B: 3 O at 1.37 Å
   O: 1 B at 1.37 Å, 1 to 2 Li at 1.93–1.97 Å, 1 to 2 Co at 2.00–2.08 Å

* * *

## LiCoC2O6 polymorphs (±6 kJ/mol)

A) P2_1, 103.9 Å³ per formula unit, relative energy 77.7 kJ/mol; a = 4.854 Å, b = 7.469 Å, c = 6.058 Å, β = 108.9 °
   Li: 4 O at 1.95–2.11 Å
   Co: 6 O at 1.88–1.96 Å, 1 C at 2.25 Å
   C: 3 O at 1.28 Å, 0 to 1 Co at 2.25 Å
   O: 1 C at 1.28 Å, 1 Co at 1.88–1.96 Å, 0 to 1 Li at 1.95–2.11 Å

B) P1, 111.5 Å³ per formula unit, relative energy 135.3 kJ/mol; a = 6.430 Å, b = 7.412 Å, c = 9.540 Å, α = 93.8 °, β = 99.5 °, γ = 93.9 °
   Li: 4 to 5 O at 1.85–2.32 Å
   Co: 5 to 6 O at 1.82–2.22 Å
   C: 3 O at 1.22–1.35 Å
   O: 1 C at 1.22–1.35 Å, 0 to 1 Co at 1.82–2.22 Å, 0 to 1 Li at 1.85–2.32 Å

C) R-3, 83.4 Å³ per formula unit, relative energy 0.0 kJ/mol; a = 4.467 Å, c = 14.485 Å
   Li: 6 O at 2.11 Å
   Co: 6 O at 1.91 Å
   C: 3 O at 1.28 Å
   O: 1 C at 1.28 Å, 1 Co at 1.91 Å, 1 Li at 2.11 Å

D) P1, 101.7 Å³ per formula unit, relative energy 129.8 kJ/mol; a = 4.899 Å, b = 6.128 Å, c = 14.764 Å, α = 89.4 °, β = 88.4 °, γ = 66.7 °
   Li: 5 O at 1.94–2.40 Å
   Co: 6 O at 1.87–2.25 Å
   C: 3 O at 1.25–1.33 Å
   O: 1 C at 1.25–1.33 Å, 1 Co at 1.87–2.25 Å, 0 to 1 Li at 1.94–2.40 Å

* * *

## LiCoCO4 polymorphs (±1.1 kcal/mol)

A) P2_1/c, 77.3 Å³ per formula unit, relative energy 16.2 kcal/mol; a = 5.807 Å, b = 5.687 Å, c = 9.572 Å, β = 102.0 °
   Li (0.148, 0.076, 0.873): 4 O at 1.90–2.07 Å
   Co (0.589, 0.283, 0.832): 5 O at 1.76–2.17 Å
   C (0.214, 0.592, 0.887): 3 O at 1.27–1.30 Å
   O (0.142, 0.640, 0.754): 1 C at 1.29 Å, 1 Li at 1.90 Å, 1 Co at 2.07 Å
   O (0.300, 0.392, 0.929): 1 C at 1.27 Å, 1 Li at 2.03 Å, 1 Co at 2.17 Å
   O (0.202, 0.744, 0.479): 1 C at 1.30 Å, 1 Co at 1.97 Å, 1 Li at 2.07 Å
   O (0.405, 0.036, 0.773): 2 Co at 1.76–1.78 Å, 1 Li at 1.94 Å

B) Ccc2, 78.0 Å³ per formula unit, relative energy 20.0 kcal/mol; a = 7.837 Å, b = 13.867 Å, c = 5.745 Å
   Li (0.106, 0.425, 0.469): 4 O at 1.98–2.12 Å
   Co (0.458, 0.274, 0.746): 5 O at 1.76–2.52 Å
   C (0.264, 0.393, 0.046): 3 O at 1.27–1.30 Å
   O (0.137, 0.445, 0.105): 1 C at 1.27 Å, 3 Li at 1.98–2.12 Å
   O (0.263, 0.352, 0.843): 1 C at 1.30 Å, 2 Co at 1.94–2.52 Å
   O (0.389, 0.383, 0.187): 1 C at 1.28 Å, 1 Co at 1.96 Å
   O (0.427, 0.217, 0.469): 2 Co at 1.76–1.79 Å, 1 Li at 1.99 Å

C) Pnma, 58.8 Å³ per formula unit, relative energy 0.0 kcal/mol; a = 9.021 Å, b = 2.898 Å, c = 8.995 Å
   Li (0.601, 0.750, 0.811): 6 O at 1.96–2.21 Å
   Co (0.880, 0.250, 0.944): 6 O at 1.85–1.98 Å
   C (0.333, 0.250, 0.865): 3 O at 1.23–1.35 Å
   O (0.254, 0.250, 0.992): 1 C at 1.35 Å, 2 Co at 1.97 Å, 1 Li at 2.21 Å
   O (0.002, 0.750, 0.888): 3 Co at 1.85–1.89 Å, 1 Li at 2.00 Å
   O (0.468, 0.250, 0.874): 1 C at 1.23 Å, 2 Li at 1.96 Å
   O (0.761, 0.250, 0.759): 1 C at 1.29 Å, 1 Co at 1.98 Å, 2 Li at 2.10 Å